## Crystal structures (calculated, machine-learned potential, ±0.05 eV per atom)

Na3AlP2
Space group Ibam (No. 72), 24 atoms in the conventional cell
Cell: a = 6.716 Å, b = 13.150 Å, c = 6.002 Å
Na ×4 at 0.0000 0.5000 0.7500; neighbours 4 P at 2.85 Å, 6 Na at 3.00–3.60 Å, 2 Al at 3.36 Å
Na ×8 at 0.6890 0.3087 0.0000; neighbours 4 P at 2.83–3.23 Å, 2 Al at 3.19 Å, 8 Na at 3.47–3.93 Å
Al ×4 at 0.5000 0.5000 0.2500; neighbours 4 P at 2.41 Å, 2 Al at 3.00 Å, 6 Na at 3.19–3.36 Å
P ×8 at 0.6981 0.3985 0.5000; neighbours 2 Al at 2.41 Å, 6 Na at 2.83–3.23 Å
Volume 132.5 Å³ per formula unit, formation energy −3.77 eV per formula unit

K2NaMoCl6
Space group Fm-3m (No. 225), 40 atoms in the conventional cell
Cell: a = 10.133 Å
K ×8 at 0.2500 0.2500 0.7500; neighbours 12 Cl at 3.58 Å
Na ×4 at 0.0000 0.5000 0.0000; neighbours 6 Cl at 2.64 Å
Mo ×4 at 0.0000 0.0000 0.0000; neighbours 6 Cl at 2.43 Å
Cl ×24 at 0.7394 0.5000 0.0000; neighbours 1 Mo at 2.43 Å, 1 Na at 2.64 Å, 4 K at 3.58 Å
Volume 260.1 Å³ per formula unit, formation energy −17.66 eV per formula unit
Same arrangement of atoms: Sr2AlBiO6, Cs2NaInF6, SmEu2TaO6, Cs2NaLuCl6

RbCaBr3
Space group Pm-3m (No. 221), 5 atoms in the conventional cell
Cell: a = 5.623 Å
Rb ×1 at 0.5000 0.5000 0.5000; neighbours 12 Br at 3.98 Å
Ca ×1 at 0.0000 0.0000 0.0000; neighbours 6 Br at 2.81 Å
Br ×3 at 0.5000 0.0000 0.0000; neighbours 2 Ca at 2.81 Å, 4 Rb at 3.98 Å
Volume 177.8 Å³ per formula unit, formation energy −11.00 eV per formula unit
Same arrangement of atoms: CeTiO3, HgSiO3, YbCrO3, KAuBr3

TlBiW2O8
Space group C2/c (No. 15), 48 atoms in the conventional cell
Cell: a = 10.808 Å, b = 10.606 Å, c = 7.540 Å, β = 130.70 °
Tl ×4 at 0.0000 0.2092 0.2500; neighbours 8 O at 2.82–2.98 Å
Bi ×4 at 0.0000 0.7742 0.2500; neighbours 8 O at 2.35–2.75 Å
W ×8 at 0.8054 0.5016 0.2678; neighbours 6 O at 1.78–2.26 Å
O ×8 at 0.8123 0.4318 0.0582; neighbours 2 W at 1.79–2.26 Å, 2 Tl at 2.82–2.97 Å
O ×8 at 0.2716 0.6575 0.3645; neighbours 1 W at 1.83 Å, 2 Bi at 2.39–2.75 Å
O ×8 at 0.0228 0.6064 0.4740; neighbours 2 W at 1.96–2.10 Å, 1 Bi at 2.35 Å, 1 Tl at 2.98 Å
O ×8 at 0.6299 0.4211 0.1858; neighbours 1 W at 1.78 Å, 1 Bi at 2.35 Å, 1 Tl at 2.94 Å
Volume 163.8 Å³ per formula unit, formation energy −22.75 eV per formula unit

YV2S4
Space group I4_1/amd (No. 141), 28 atoms in the conventional cell, origin choice 2
Cell: a = 7.205 Å, c = 11.269 Å
Y ×4 at 0.0000 0.2500 0.3750; neighbours 4 S at 2.57 Å
V ×8 at 0.5000 0.0000 0.5000; neighbours 6 S at 2.48–2.52 Å
S ×16 at 0.0000 0.0164 0.7769; neighbours 3 V at 2.48–2.52 Å, 1 Y at 2.57 Å
Volume 146.3 Å³ per formula unit, formation energy −9.51 eV per formula unit
Same arrangement of atoms: MgMn2O4, MgMn2S4, MgNi2O4, CaV2O4

Y6CrGe2S14
Space group P1 (No. 1), 23 atoms in the conventional cell
Cell: a = 5.703 Å, b = 9.705 Å, c = 9.776 Å, α = 60.51 °, β = 89.67 °, γ = 89.99 °
Y ×1 at 0.7485 0.2277 0.6380; neighbours 8 S at 2.73–3.16 Å
Y ×1 at 0.7511 0.6423 0.1339; neighbours 8 S at 2.73–3.26 Å
Y ×1 at 0.7498 0.1304 0.2256; neighbours 8 S at 2.70–3.25 Å
Y ×1 at 0.2451 0.7745 0.3611; neighbours 8 S at 2.71–3.17 Å
Y ×1 at 0.2474 0.3550 0.8677; neighbours 8 S at 2.70–3.09 Å
Y ×1 at 0.2445 0.8695 0.7764; neighbours 8 S at 2.68–3.12 Å
Cr ×1 at 0.5308 0.0007 0.9981; neighbours 6 S at 2.47–2.68 Å
Ge ×1 at 0.1712 0.3309 0.3334; neighbours 4 S at 2.17–2.22 Å
Ge ×1 at 0.6632 0.6680 0.6667; neighbours 4 S at 2.17–2.22 Å
S ×1 at 0.2806 0.1615 0.7388; neighbours 1 Cr at 2.65 Å, 4 Y at 2.68–3.16 Å
S ×1 at 0.2968 0.7552 0.0953; neighbours 1 Cr at 2.47 Å, 4 Y at 2.71–3.26 Å
S ×1 at 0.2959 0.0933 0.1516; neighbours 1 Cr at 2.48 Å, 4 Y at 2.70–3.25 Å
S ×1 at 0.7813 0.8375 0.2609; neighbours 1 Cr at 2.68 Å, 4 Y at 2.70–3.17 Å
S ×1 at 0.7645 0.2470 0.9074; neighbours 1 Cr at 2.49 Å, 4 Y at 2.73–3.09 Å
S ×1 at 0.7665 0.9088 0.8451; neighbours 1 Cr at 2.48 Å, 4 Y at 2.73–3.12 Å
S ×1 at 0.5511 0.3341 0.3313; neighbours 1 Ge at 2.17 Å, 3 Y at 2.87 Å
S ×1 at 0.0439 0.6646 0.6709; neighbours 1 Ge at 2.17 Å, 3 Y at 2.89 Å
S ×1 at 0.0094 0.0945 0.4796; neighbours 1 Ge at 2.22 Å, 3 Y at 2.77–2.96 Å
S ×1 at 0.0099 0.4835 0.4170; neighbours 1 Ge at 2.21 Å, 3 Y at 2.78–2.92 Å
S ×1 at 0.0126 0.4189 0.0981; neighbours 1 Ge at 2.22 Å, 3 Y at 2.79–2.93 Å
S ×1 at 0.5043 0.9042 0.5206; neighbours 1 Ge at 2.22 Å, 3 Y at 2.77–2.97 Å
S ×1 at 0.5045 0.5175 0.5802; neighbours 1 Ge at 2.21 Å, 3 Y at 2.79–2.93 Å
S ×1 at 0.5038 0.5803 0.9022; neighbours 1 Ge at 2.21 Å, 3 Y at 2.79–2.98 Å
Volume 471.0 Å³ per formula unit, formation energy −41.42 eV per formula unit